Crystal structure (computed, from a machine-learned potential, ±0.7 kcal/mol per atom)

### RbHgO3
Space group Pm-3m (No. 221), 5 atoms in the conventional cell
Cell: a = 4.257 Å
Rb ×1 at 0.5000 0.5000 0.5000; neighbours 12 O at 3.01 Å
Hg ×1 at 0.0000 0.0000 0.0000; neighbours 6 O at 2.13 Å
O ×3 at 0.0000 0.0000 0.5000; neighbours 2 Hg at 2.13 Å, 4 Rb at 3.01 Å
Volume 77.1 Å³ per formula unit, formation energy -12 kcal/mol
Same arrangement of atoms: KTmO3, LaOsN3, AgSmO3, GdAlO3